## Crystal structures (calculated, from a machine-learned potential, ±1.2 kcal/mol per atom)

### Ru3Al2B2
Space group Cmmm (No. 65), 14 atoms in the conventional cell
Cell: a = 3.006 Å, b = 17.606 Å, c = 2.927 Å
Al ×4 at 0.0000 0.0788 0.0000; neighbours 8 Ru at 2.51–2.69 Å, 1 B at 2.52 Å, 5 Al at 2.77–3.01 Å
B ×4 at 0.0000 0.2220 0.0000; neighbours 2 B at 1.80 Å, 6 Ru at 2.26–2.34 Å, 1 Al at 2.52 Å
Ru ×4 at 0.0000 0.3255 0.5000; neighbours 6 B at 2.26–2.34 Å, 4 Al at 2.69 Å, 7 Ru at 2.93–3.07 Å
Ru ×2 at 0.0000 0.5000 0.5000; neighbours 8 Al at 2.51 Å, 6 Ru at 2.93–3.07 Å
Volume 77.4 Å³ per formula unit, formation energy -72 kcal/mol

### LaMnO3
Space group P1 (No. 1), 20 atoms in the conventional cell
Cell: a = 5.222 Å, b = 5.460 Å, c = 9.916 Å, α = 88.91 °, β = 76.69 °, γ = 82.78 °
La ×1 at 0.9096 0.5075 0.6894; neighbours 8 O at 2.35–3.16 Å
La ×1 at 0.6838 0.0041 0.1508; neighbours 8 O at 2.36–2.78 Å
La ×1 at 0.3186 0.9982 0.8493; neighbours 8 O at 2.38–2.78 Å
La ×1 at 0.1193 0.5010 0.3112; neighbours 8 O at 2.35–3.05 Å
Mn ×1 at 0.9919 0.0080 0.5006; neighbours 6 O at 1.87–2.17 Å, 2 Mn at 2.58–2.66 Å
Mn ×1 at 0.4984 0.5005 0.9984; neighbours 6 O at 1.89–2.22 Å, 2 Mn at 2.61 Å
Mn ×1 at 0.9968 0.5002 0.0019; neighbours 6 O at 1.89–2.22 Å, 2 Mn at 2.61 Å
Mn ×1 at 0.4896 0.9718 0.4994; neighbours 5 O at 1.89–2.28 Å, 2 Mn at 2.58–2.66 Å
O ×1 at 0.3402 0.1004 0.3508; neighbours 2 Mn at 1.90–2.17 Å, 2 La at 2.36–2.41 Å
O ×1 at 0.6780 0.4962 0.1570; neighbours 2 Mn at 1.99–2.01 Å, 4 La at 2.69–3.05 Å
O ×1 at 0.3001 0.2441 0.0733; neighbours 2 Mn at 1.89–2.21 Å, 3 La at 2.52–2.68 Å
O ×1 at 0.6558 0.8867 0.6466; neighbours 2 Mn at 1.89–2.17 Å, 2 La at 2.38–2.40 Å
O ×1 at 0.3087 0.5091 0.8433; neighbours 2 Mn at 1.99–2.01 Å, 4 La at 2.68–3.16 Å
O ×1 at 0.8222 0.3287 0.4938; neighbours 1 Mn at 1.87 Å, 2 La at 2.35 Å
O ×1 at 0.1297 0.7537 0.0825; neighbours 2 Mn at 1.89–2.22 Å, 3 La at 2.50–2.70 Å
O ×1 at 0.8142 0.8820 0.3665; neighbours 2 Mn at 1.91–1.97 Å, 2 La at 2.44 Å
O ×1 at 0.6975 0.7576 0.9255; neighbours 2 Mn at 1.89–2.22 Å, 3 La at 2.49–2.67 Å
O ×1 at 0.1980 0.6913 0.5055; neighbours 2 Mn at 1.92–2.28 Å, 2 La at 2.35–2.38 Å
O ×1 at 0.8669 0.2474 0.9188; neighbours 2 Mn at 1.89–2.22 Å, 3 La at 2.52–2.68 Å
O ×1 at 0.1806 0.1118 0.6354; neighbours 2 Mn at 1.93–1.96 Å, 2 La at 2.43 Å
Volume 68.2 Å³ per formula unit, formation energy -328 kcal/mol

### ZrMn2
Space group P6_3/mmc (No. 194), 24 atoms in the conventional cell
Cell: a = 5.005 Å, c = 16.449 Å
Zr ×4 at 0.0000 0.0000 0.0933; neighbours 12 Mn at 2.94 Å, 4 Zr at 3.07 Å
Zr ×4 at 0.3333 0.6667 0.8438; neighbours 12 Mn at 2.93–2.95 Å, 4 Zr at 3.07–3.09 Å
Mn ×4 at 0.3333 0.6667 0.1260; neighbours 6 Mn at 2.52 Å, 6 Zr at 2.93 Å
Mn ×6 at 0.5000 0.0000 0.0000; neighbours 6 Mn at 2.50–2.53 Å, 6 Zr at 2.94 Å
Mn ×6 at 0.1631 0.3261 0.2500; neighbours 6 Mn at 2.45–2.56 Å, 6 Zr at 2.94 Å
Volume 44.6 Å³ per formula unit, formation energy -15 kcal/mol